Lowest-energy products of mixtures of solids, 0 K (computed, machine-learned potential)

SbI3 + LiI: no products of lower energy found
2 As2Te3 + 3 Mo → 4 As + 3 MoTe2   -69 ± 11 kcal/mol
HfS2 + RuS2: no products of lower energy found


4 SbI3 + 3 Hf -> 4 Sb + 3 HfI4   -235 ± 9 kcal/mol
3 WS2 + 4 La -> 3 W + 2 La2S3   -388 ± 10 kcal/mol
SnO2 + Tl2O -> Tl2SnO3   -3 ± 2 kcal/mol
RuF3 + Ho -> Ru + HoF3   -255 ± 2 kcal/mol
BaBr2 + LaBr3: no products of lower energy found
4 CrTe3 + 4 U -> Cr + Cr3Te4 + 4 UTe2   -267 ± 18 kcal/mol
2 TiI4 + Fe -> FeI2 + 2 TiI3   -14 ± 5 kcal/mol
CuBr2 + Cd -> Cu + CdBr2   -43 ± 1.8 kcal/mol


Polymorphs of SbSI (±1.9 kJ/mol)

A) P2_1/m, 94.7 Å³ per formula unit, relative energy 12.4 kJ/mol; a = 9.420 Å, b = 4.030 Å, c = 9.973 Å, β = 90.2 °
   Sb (0.083, 0.750, 0.861): 3 S at 2.48–2.68 Å, 2 I at 3.08 Å
   Sb (0.417, 0.750, 0.361): 3 S at 2.48–2.68 Å, 2 I at 3.08 Å
   S (0.848, 0.750, 0.973): 3 Sb at 2.48–2.68 Å
   S (0.652, 0.750, 0.474): 3 Sb at 2.48–2.68 Å
   I (0.052, 0.750, 0.335): 2 Sb at 3.08 Å
   I (0.448, 0.750, 0.835): 2 Sb at 3.08 Å
B) Pna2_1, 86.2 Å³ per formula unit, relative energy 0.0 kJ/mol; a = 8.473 Å, b = 10.057 Å, c = 4.049 Å
   Sb (0.122, 0.876, 0.276): 3 S at 2.47–2.70 Å, 2 I at 3.07–3.12 Å
   S (0.845, 0.952, 0.268): 3 Sb at 2.47–2.70 Å
   I (0.509, 0.171, 0.265): 2 Sb at 3.07–3.12 Å
C) Pnma, 86.2 Å³ per formula unit, relative energy 0.0 kJ/mol; a = 8.474 Å, b = 4.046 Å, c = 10.055 Å
   Sb (0.122, 0.250, 0.876): 3 S at 2.48–2.67 Å, 2 I at 3.10 Å
   S (0.345, 0.250, 0.548): 3 Sb at 2.48–2.67 Å
   I (0.509, 0.250, 0.171): 2 Sb at 3.10 Å
D) P-1, 97.4 Å³ per formula unit, relative energy 40.0 kJ/mol; a = 3.759 Å, b = 8.690 Å, c = 11.957 Å, α = 85.8 °, β = 89.7 °, γ = 89.7 °
   Sb (0.247, 0.747, 0.313): 2 S at 2.48 Å, 1 I at 2.80 Å
   Sb (0.246, 0.157, 0.118): 2 S at 2.51 Å, 1 I at 2.75 Å
   S (0.748, 0.965, 0.129): 2 Sb at 2.51 Å
   S (0.252, 0.403, 0.599): 2 Sb at 2.48 Å
   I (0.253, 0.598, 0.113): 1 Sb at 2.80 Å
   I (0.244, 0.198, 0.344): 1 Sb at 2.75 Å